Relaxed crystal structure (calculated, machine-learned potential, ±0.03 eV per atom)

Ca6Hf19O44
Space group R3c (No. 161), 414 atoms in the conventional cell
Cell: a = 18.141 Å, c = 17.599 Å
Ca ×18 at 0.5331 0.8670 0.4160
Ca ×18 at 0.4143 0.4146 0.2495
Hf ×18 at 0.3915 0.9997 0.2508
Hf ×18 at 0.0536 0.5144 0.0899
Hf ×18 at 0.4626 0.7139 0.0904
Hf ×18 at 0.5390 0.4864 0.4105
Hf ×18 at 0.5204 0.6661 0.4178
Hf ×18 at 0.4155 0.7951 0.2387
Hf ×6 at 0.3333 0.6667 0.3996
O ×18 at 0.6973 0.9409 0.1950
O ×6 at 0.3333 0.6667 0.2790
O ×18 at 0.4295 0.8156 0.1162
O ×18 at 0.7490 0.8981 0.0502
O ×18 at 0.6718 0.1336 0.2186
O ×18 at 0.2037 0.6087 0.8593
O ×18 at 0.1870 0.7765 0.8580
O ×18 at 0.6045 0.5719 0.1412
O ×18 at 0.2300 0.4148 0.1184
O ×18 at 0.2515 0.9324 0.9477
O ×18 at 0.4484 0.7159 0.4723
O ×18 at 0.4157 0.3998 0.3842
O ×18 at 0.9942 0.1984 0.1116
O ×18 at 0.0708 0.5529 0.9745
O ×18 at 0.8057 0.4225 0.3784
O ×6 at 0.3333 0.6667 0.1039
Volume 836.0 Å³ per formula unit, formation energy -261.97 eV per formula unit


Relaxed crystal structures

### Ca2HfO4
Space group Pbam (No. 55), 14 atoms in the conventional cell
Cell: a = 5.704 Å, b = 9.817 Å, c = 3.261 Å
Ca ×4; neighbours 7 O at 2.35–2.85 Å
Hf ×2; neighbours 6 O at 2.06–2.13 Å
O ×4; neighbours 1 Hf at 2.06 Å, 4 Ca at 2.35 Å
O ×4; neighbours 2 Hf at 2.13 Å, 3 Ca at 2.35–2.85 Å
Volume 91.3 Å³ per formula unit, formation energy -25.18 eV per formula unit

---

### Ca2Hf7O16
Space group R-3 (No. 148), 75 atoms in the conventional cell
Cell: a = 6.314 Å, c = 26.318 Å
Ca ×6; neighbours 8 O at 2.46–2.53 Å
Hf ×18; neighbours 7 O at 2.02–2.27 Å
Hf ×3; neighbours 6 O at 2.09 Å
O ×18; neighbours 4 Hf at 2.14–2.27 Å
O ×18; neighbours 2 Hf at 2.02–2.09 Å, 2 Ca at 2.48–2.53 Å
O ×6; neighbours 3 Hf at 2.05 Å, 1 Ca at 2.51 Å
O ×6; neighbours 3 Hf at 2.08 Å, 1 Ca at 2.46 Å
Volume 302.9 Å³ per formula unit, formation energy -95.39 eV per formula unit
Same arrangement of atoms: Sr2Zr7O16, Ba2Zr7O16, Ba2Hf7O16, Sr2Hf7O16

---

### Ca6HfO8
Space group Fm-3m (No. 225), 60 atoms in the conventional cell
Cell: a = 9.518 Å
Ca ×24; neighbours 6 O at 2.38–2.40 Å
Hf ×4; neighbours 6 O at 2.10 Å
O ×24; neighbours 1 Hf at 2.10 Å, 4 Ca at 2.40 Å
O ×8; neighbours 6 Ca at 2.38 Å
Volume 215.6 Å³ per formula unit, formation energy -51.33 eV per formula unit
Same arrangement of atoms: Li6MgBr8, Cd6MnO8, Li6MgCl8, Ba6HfO8


Crystal structures of Mg6HfCd (±5 kJ/mol)

A) Amm2, 173.3 Å³ per formula unit, energy above the lowest 0.0 kJ/mol; a = 4.978 Å, b = 6.226 Å, c = 11.182 Å
   Hf (0.000, 0.500, 0.174): 10 Mg at 3.04–3.22 Å, 2 Cd at 3.11 Å
   Mg (0.000, 0.251, 0.422): 8 Mg at 3.07–3.13 Å, 2 Cd at 3.13–3.27 Å, 2 Hf at 3.18–3.22 Å
   Mg (0.500, 0.743, 0.082): 8 Mg at 3.02–3.26 Å, 2 Hf at 3.09 Å, 2 Cd at 3.10 Å
   Mg (0.500, 0.000, 0.324): 2 Cd at 3.06 Å, 10 Mg at 3.11–3.26 Å
   Mg (0.500, 0.500, 0.330): 2 Hf at 3.04 Å, 10 Mg at 3.11–3.24 Å
   Cd (0.000, 0.000, 0.165): 10 Mg at 3.06–3.27 Å, 2 Hf at 3.11 Å

B) Amm2, 174.0 Å³ per formula unit, energy above the lowest 2.3 kJ/mol; a = 4.984 Å, b = 6.280 Å, c = 11.118 Å
   Hf (0.000, 0.500, 0.174): 2 Cd at 3.03 Å, 10 Mg at 3.10–3.22 Å
   Mg (0.500, 0.744, 0.081): 8 Mg at 3.06–3.22 Å, 2 Hf at 3.10 Å, 2 Cd at 3.15–3.24 Å
   Mg (0.500, 0.000, 0.327): 10 Mg at 3.07–3.22 Å, 2 Cd at 3.14 Å
   Mg (0.000, 0.251, 0.421): 8 Mg at 3.06–3.25 Å, 2 Cd at 3.12 Å, 2 Hf at 3.17–3.22 Å
   Mg (0.000, 0.000, 0.166): 10 Mg at 3.07–3.25 Å, 2 Hf at 3.14 Å
   Cd (0.500, 0.500, 0.328): 2 Hf at 3.03 Å, 10 Mg at 3.12–3.24 Å


Crystal structures of CdHfO3 (±7 meV/atom)

a) Pnma, 61.5 Å³ per formula unit, relative energy 0 meV/atom; a = 5.643 Å, b = 7.950 Å, c = 5.480 Å
   Hf (0.000, 0.000, 0.500): 6 O at 2.08–2.10 Å
   Cd (0.455, 0.250, 0.509): 4 O at 2.25–2.37 Å
   O (0.192, 0.059, 0.812): 2 Hf at 2.08 Å, 1 Cd at 2.25 Å
   O (0.551, 0.250, 0.111): 2 Hf at 2.10 Å, 2 Cd at 2.25–2.37 Å
b) R3, 64.1 Å³ per formula unit, relative energy 151 meV/atom; a = 5.375 Å, c = 7.685 Å
   Hf (0.333, 0.667, 0.166): 6 O at 2.04–2.14 Å
   Cd (0.333, 0.667, 0.734): 6 O at 2.26–2.45 Å
   O (0.681, 0.940, 0.311): 2 Hf at 2.04–2.14 Å, 2 Cd at 2.26–2.45 Å


Crystal structures of Mg14HfCd

1) Amm2, 354.3 Å³ per formula unit, energy above the lowest 0 meV/atom; a = 10.131 Å, b = 6.322 Å, c = 11.062 Å
   Hf: 10 Mg at 3.08–3.21 Å, 2 Cd at 3.16 Å
   Mg: 8 to 12 Mg at 3.08–3.24 Å, 0 to 2 Cd at 3.07–3.26 Å, 0 to 2 Hf at 3.08–3.21 Å
   Cd: 10 Mg at 3.07–3.26 Å, 2 Hf at 3.16 Å

2) P-6m2, 354.6 Å³ per formula unit, energy above the lowest 1 meV/atom; a = 6.359 Å, c = 10.127 Å
   Hf: 12 Mg at 3.10–3.18 Å
   Mg: 10 to 12 Mg at 3.10–3.26 Å, 0 to 2 Cd at 3.10–3.18 Å, 0 to 2 Hf at 3.10–3.18 Å
   Cd: 12 Mg at 3.10–3.18 Å


Crystal structures of Mg6CeHfO8

1) Cm, 199.9 Å³ per formula unit, relative energy 47 meV/atom; a = 5.893 Å, b = 5.893 Å, c = 11.514 Å, β = 90.2 °
   Ce: 4 O at 2.40 Å
   Hf: 6 O at 2.02–2.12 Å
   Mg: 4 to 6 O at 2.00–2.27 Å
   O: 3 to 6 Mg at 2.00–2.27 Å, 0 to 2 Hf at 2.02–2.12 Å, 0 to 2 Ce at 2.40 Å

2) P4mm, 187.2 Å³ per formula unit, relative energy 0 meV/atom; a = 4.139 Å, c = 10.930 Å
   Ce: 5 O at 2.59 Å
   Hf: 5 O at 2.07–2.25 Å
   Mg: 5 to 6 O at 1.99–2.49 Å
   O: 1 to 6 Mg at 1.99–2.49 Å, 0 to 2 Ce at 2.59 Å, 0 to 2 Hf at 2.07–2.25 Å


Crystal structures of CeHfO4 (±4 kJ/mol)

A) P2_1/c, 76.1 Å³ per formula unit, energy above the lowest 0.0 kJ/mol; a = 7.525 Å, b = 5.327 Å, c = 7.613 Å, β = 94.5 °
   Ce: 8 O at 2.23–2.66 Å
   Hf: 6 O at 2.03–2.22 Å
   O: 1 to 2 Hf at 2.03–2.22 Å, 1 to 3 Ce at 2.23–2.66 Å

B) P2_1, 72.1 Å³ per formula unit, energy above the lowest 6.8 kJ/mol; a = 7.376 Å, b = 10.559 Å, c = 7.403 Å, β = 90.0 °
   Ce: 8 O at 2.20–2.47 Å
   Hf: 8 O at 2.05–2.80 Å
   O: 0 to 4 Hf at 2.05–2.80 Å, 0 to 4 Ce at 2.20–2.47 Å

C) Pmn2_1, 72.1 Å³ per formula unit, energy above the lowest 6.8 kJ/mol; a = 7.376 Å, b = 7.404 Å, c = 10.559 Å
   Ce: 8 O at 2.20–2.47 Å
   Hf: 8 O at 2.05–2.80 Å
   O: 0 to 4 Hf at 2.05–2.80 Å, 0 to 4 Ce at 2.20–2.47 Å

D) I4_1/a, 72.9 Å³ per formula unit, energy above the lowest 5.0 kJ/mol; a = 5.236 Å, c = 10.630 Å
   Ce: 8 O at 2.28–2.36 Å
   Hf: 8 O at 2.05–2.46 Å
   O: 2 Hf at 2.05–2.46 Å, 2 Ce at 2.28–2.36 Å


Relaxed crystal structure (±0.03 eV/atom)

Ce2HfSe5
Space group Pnma (No. 62), 32 atoms in the conventional cell
Cell: a = 11.824 Å, b = 8.438 Å, c = 7.616 Å
Ce ×8 at 0.3278 0.0006 0.0568; neighbours 9 Se at 2.98–3.57 Å
Hf ×4 at 0.4907 0.7500 0.5745; neighbours 7 Se at 2.66–2.81 Å
Se ×4 at 0.2098 0.7500 0.8385; neighbours 1 Hf at 2.67 Å, 4 Ce at 3.03 Å
Se ×4 at 0.9943 0.7500 0.5563; neighbours 1 Hf at 2.81 Å, 4 Ce at 2.98–3.02 Å
Se ×4 at 0.3087 0.7500 0.3562; neighbours 1 Hf at 2.72 Å, 4 Ce at 3.06–3.12 Å
Se ×8 at 0.0748 0.9628 0.1780; neighbours 2 Hf at 2.66–2.81 Å, 3 Ce at 3.12–3.57 Å
Volume 190.0 Å³ per formula unit, formation energy -2.020 eV/atom